## Mixtures of solids and their lowest-energy products at 0 K (computed)

PaCl5 + MoCl4: no products of lower energy found
LaI3 + Bi: no products of lower energy found
ZnO + 2 Cs2O → Cs4ZnO3   -19 ± 3 kcal/mol
In2S3 + 3 Gd2S3 → 2 Gd3InS6   -4 ± 11 kcal/mol
NdCl3 + GdCl3: no products of lower energy found
PmCl3 + Re: no products of lower energy found
BCl3 + Gd → B + GdCl3   -136 ± 2 kcal/mol
GaBr3 + TmBr3: no products of lower energy found

* * *

YF3 + IrF4: no products of lower energy found

SnS2 + PtS2: no products of lower energy found

4 Ta3N5 + 15 Zr → 2 Ta + 5 Ta2N + 15 ZrN
Formation energies (eV): Ta3N5 −8.411; Zr 0.000; Ta 0.000; Ta2N −2.983; ZrN −3.775.
ΔE = 2×(0.000) + 5×(−2.983) + 15×(−3.775) − 4×(−8.411) − 15×(0.000) ≈ −37.90 ± 3 eV

PrCl3 + NbCl5: no products of lower energy found

* * *

3 NbF5 + 5 Sm -> 3 Nb + 5 SmF3   -711 ± 10 kcal/mol
2 RhCl3 + 3 Ba -> 2 Rh + 3 BaCl2   -472 ± 5 kcal/mol
2 Sb2Se3 + 3 W -> 4 Sb + 3 WSe2   -68 ± 11 kcal/mol
WF6 + HfF4: no products of lower energy found

* * *

TcBr4 + 4 Hg = Tc + 2 Hg2Br2   -41 ± 4 kcal/mol
RuCl3 + 3 Na = Ru + 3 NaCl   -235 ± 3 kcal/mol
Li2S + OsS2: no products of lower energy found
PtF4 + CF4: no products of lower energy found